## Crystal structures (calculated, machine-learned potential, ±3 kJ/mol per atom)

PbCl2
Space group Pnma (No. 62), 12 atoms in the conventional cell
Cell: a = 7.677 Å, b = 4.112 Å, c = 9.839 Å
Pb ×4 at 0.6780 0.7500 0.3413; neighbours 8 Cl at 2.86–3.21 Å
Cl ×4 at 0.0035 0.7500 0.6907; neighbours 4 Pb at 2.89–3.21 Å
Cl ×4 at 0.1683 0.2500 0.9481; neighbours 4 Pb at 2.86–3.08 Å
Volume 77.7 Å³ per formula unit, formation energy -354 kJ/mol

PdPb2Cl6
Space group P2_1/c (No. 14), 18 atoms in the conventional cell
Cell: a = 8.887 Å, b = 6.171 Å, c = 8.149 Å, β = 90.67 °
Pd ×2 at 0.5000 0.5000 0.0000; neighbours 4 Cl at 2.30 Å
Pb ×4 at 0.2204 0.0455 0.8810; neighbours 8 Cl at 2.78–3.29 Å
Cl ×4 at 0.0621 0.3642 0.6712; neighbours 3 Pb at 2.78–2.95 Å
Cl ×4 at 0.4494 0.3080 0.6479; neighbours 1 Pd at 2.30 Å, 3 Pb at 3.10–3.29 Å
Cl ×4 at 0.2540 0.6122 0.0292; neighbours 1 Pd at 2.31 Å, 2 Pb at 2.95–3.05 Å
Volume 223.4 Å³ per formula unit, formation energy -895 kJ/mol

Rb6Pb5Cl16
Space group C2/m (No. 12), 108 atoms in the conventional cell
Cell: a = 16.498 Å, b = 16.672 Å, c = 11.086 Å, β = 91.01 °
Rb ×4 at 0.7500 0.7500 0.0000; neighbours 8 Cl at 3.34–3.49 Å
Rb ×4 at 0.0000 0.6189 0.0000; neighbours 9 Cl at 3.19–3.75 Å
Rb ×4 at 0.3776 0.5000 0.0040; neighbours 9 Cl at 3.18–3.71 Å
Rb ×4 at 0.8227 0.5000 0.2660; neighbours 8 Cl at 3.12–3.42 Å
Rb ×4 at 0.6358 0.5000 0.5168; neighbours 10 Cl at 3.26–4.09 Å
Rb ×4 at 0.0000 0.3626 0.5000; neighbours 10 Cl at 3.28–3.82 Å
Pb ×4 at 0.1743 0.5000 0.2645; neighbours 8 Cl at 2.71–3.24 Å
Pb ×8 at 0.0214 0.1757 0.2557; neighbours 8 Cl at 2.79–3.53 Å
Pb ×8 at 0.7634 0.7571 0.3441; neighbours 8 Cl at 2.75–3.34 Å
Cl ×4 at 0.0000 0.8393 0.0000; neighbours 2 Pb at 2.86 Å, 3 Rb at 3.36–3.67 Å
Cl ×4 at 0.8394 0.5000 0.9811; neighbours 1 Pb at 2.73 Å, 4 Rb at 3.18–3.59 Å
Cl ×8 at 0.8912 0.6903 0.2164; neighbours 2 Pb at 2.79–3.12 Å, 4 Rb at 3.25–3.70 Å
Cl ×8 at 0.3185 0.3872 0.2169; neighbours 3 Pb at 2.75–3.53 Å, 3 Rb at 3.18–3.57 Å
Cl ×8 at 0.6776 0.6234 0.2048; neighbours 2 Pb at 2.79–3.05 Å, 4 Rb at 3.22–4.09 Å
Cl ×8 at 0.1158 0.3172 0.2129; neighbours 3 Pb at 2.87–3.24 Å, 3 Rb at 3.19–3.82 Å
Cl ×4 at 0.0113 0.5000 0.2873; neighbours 1 Pb at 2.71 Å, 5 Rb at 3.12–3.75 Å
Cl ×4 at 0.5069 0.5000 0.2797; neighbours 2 Pb at 2.95 Å, 4 Rb at 3.29–3.71 Å
Cl ×8 at 0.8973 0.8075 0.5045; neighbours 4 Pb at 2.94–3.47 Å, 2 Rb at 3.26–3.31 Å
Cl ×8 at 0.1962 0.3924 0.4920; neighbours 3 Pb at 3.01–3.15 Å, 3 Rb at 3.25–3.31 Å
Volume 762.2 Å³ per formula unit, formation energy -4447 kJ/mol

Rb3PbCl5
Space group Pnma (No. 62), 36 atoms in the conventional cell
Cell: a = 8.509 Å, b = 15.657 Å, c = 8.243 Å
Rb ×8 at 0.7576 0.5467 0.9727; neighbours 7 Cl at 3.18–3.47 Å
Rb ×4 at 0.5867 0.2500 0.1403; neighbours 8 Cl at 3.19–3.36 Å
Pb ×4 at 0.4335 0.2500 0.6435; neighbours 6 Cl at 2.71–3.27 Å
Cl ×8 at 0.8953 0.3771 0.1315; neighbours 1 Pb at 3.03 Å, 5 Rb at 3.18–3.32 Å
Cl ×8 at 0.4417 0.6169 0.1758; neighbours 1 Pb at 2.77 Å, 4 Rb at 3.31–3.47 Å
Cl ×4 at 0.7713 0.7500 0.0207; neighbours 2 Pb at 2.71–3.27 Å, 4 Rb at 3.21–3.36 Å
Volume 274.6 Å³ per formula unit, formation energy -1680 kJ/mol